## Relaxed crystal structures (calculated, ±0.03 eV/atom)

### MnN2F5
Space group Pnma (No. 62), 32 atoms in the conventional cell
Cell: a = 5.881 Å, b = 7.287 Å, c = 11.899 Å
Mn ×4 at 0.0000 0.5000 0.0000; neighbours 6 F at 1.76–2.54 Å
N ×4 at 0.4985 0.7500 0.7965
N ×4 at 0.3984 0.2500 0.8153; neighbours 2 F at 1.36 Å
F ×4 at 0.0001 0.7500 0.9584; neighbours 2 Mn at 1.89 Å
F ×8 at 0.2760 0.4607 0.5945; neighbours 1 Mn at 1.76 Å
F ×8 at 0.2673 0.1042 0.8447; neighbours 1 N at 1.36 Å, 1 Mn at 2.54 Å
Volume 127.5 Å³ per formula unit, formation energy -0.560 eV/atom

### MnNF3
Space group P4/mbm (No. 127), 10 atoms in the conventional cell
Cell: a = 5.593 Å, c = 3.829 Å
Mn ×2 at 0.5000 0.0000 0.0000; neighbours 6 F at 1.82–2.14 Å
N ×2 at 0.0000 0.0000 0.5000
F ×4 at 0.2700 0.7700 0.0000; neighbours 2 Mn at 1.82–2.14 Å
F ×2 at 0.5000 0.0000 0.5000; neighbours 2 Mn at 1.91 Å
Volume 59.9 Å³ per formula unit, formation energy -1.127 eV/atom

### MnNF3
Space group Pm-3m (No. 221), 5 atoms in the conventional cell
Cell: a = 3.869 Å
Mn ×1 at 0.5000 0.5000 0.5000; neighbours 6 F at 1.93 Å
N ×1 at 0.0000 0.0000 0.0000
F ×3 at 0.5000 0.5000 0.0000; neighbours 2 Mn at 1.93 Å
Volume 57.9 Å³ per formula unit, formation energy -1.093 eV/atom
Same arrangement of atoms: SnCCl3, AgCoF3, K3CO, CrTcO3

### MnN2SO4F3
Space group P2_1 (No. 4), 44 atoms in the conventional cell
Cell: a = 6.476 Å, b = 9.520 Å, c = 10.823 Å, β = 95.02 °
Mn ×2 at 0.6391 0.9722 0.7296; neighbours 4 F at 1.78–1.87 Å, 2 O at 2.24 Å
Mn ×2 at 0.1731 0.8915 0.6904; neighbours 3 F at 2.06–2.14 Å, 3 O at 2.17–2.25 Å
S ×2 at 0.4095 0.8407 0.9681; neighbours 3 O at 1.43–1.46 Å, 1 F at 1.55 Å
S ×2 at 0.8824 0.1201 0.5091; neighbours 3 O at 1.43 Å, 1 F at 1.55 Å
N ×2 at 0.9441 0.6057 0.9229; neighbours 1 O at 1.10 Å
N ×2 at 0.8145 0.5363 0.7331; neighbours 1 O at 1.10 Å
N ×2 at 0.2537 0.3768 0.7476; neighbours 1 N at 1.10 Å
N ×2 at 0.6318 0.8485 0.3170; neighbours 1 N at 1.10 Å
O ×2 at 0.2322 0.8142 0.8787; neighbours 1 S at 1.46 Å, 1 Mn at 2.17 Å
O ×2 at 0.0623 0.0342 0.5429; neighbours 1 S at 1.44 Å, 1 Mn at 2.17 Å
O ×2 at 0.3103 0.5645 0.4564; neighbours 1 S at 1.43 Å, 1 Mn at 2.25 Å
O ×2 at 0.4007 0.3688 0.0880; neighbours 1 S at 1.44 Å, 1 Mn at 2.24 Å
O ×2 at 0.9329 0.0334 0.0410; neighbours 1 N at 1.10 Å
O ×2 at 0.3331 0.0882 0.2988; neighbours 1 N at 1.10 Å
O ×2 at 0.6341 0.4301 0.9319; neighbours 1 S at 1.43 Å
O ×2 at 0.1229 0.6719 0.6161; neighbours 1 S at 1.44 Å, 1 Mn at 2.25 Å
F ×2 at 0.8043 0.1041 0.8003; neighbours 1 Mn at 1.78 Å
F ×2 at 0.4721 0.8374 0.6467; neighbours 2 Mn at 1.86–2.10 Å
F ×2 at 0.1321 0.3550 0.2818; neighbours 2 Mn at 1.87–2.06 Å
F ×2 at 0.6163 0.5574 0.2518; neighbours 2 Mn at 1.87–2.14 Å
F ×2 at 0.5496 0.1941 0.9732; neighbours 1 S at 1.55 Å
F ×2 at 0.0811 0.7548 0.4112; neighbours 1 S at 1.55 Å
Volume 166.2 Å³ per formula unit, formation energy -1.433 eV/atom

### Na5Mn3F14
Space group P2_12_12_1 (No. 19), 88 atoms in the conventional cell
Cell: a = 7.424 Å, b = 11.865 Å, c = 12.340 Å
Na ×4 at 0.0199 0.2128 0.7714; neighbours 7 F at 2.32–2.70 Å
Na ×4 at 0.1746 0.0041 0.3352; neighbours 7 F at 2.25–2.82 Å
Na ×4 at 0.2024 0.4851 0.6725; neighbours 7 F at 2.19–2.42 Å
Na ×4 at 0.2354 0.7636 0.0104; neighbours 7 F at 2.23–2.72 Å
Na ×4 at 0.2258 0.2613 0.0184; neighbours 7 F at 2.27–2.83 Å
Mn ×4 at 0.9951 0.2579 0.2467; neighbours 6 F at 1.83–2.12 Å
Mn ×4 at 0.0003 0.5054 0.4362; neighbours 6 F at 1.82–2.04 Å
Mn ×4 at 0.0031 0.5011 0.9122; neighbours 6 F at 1.83–2.08 Å
F ×4 at 0.0236 0.6578 0.9101; neighbours 1 Mn at 1.87 Å, 3 Na at 2.36–2.53 Å
F ×4 at 0.9807 0.3439 0.9086; neighbours 1 Mn at 1.87 Å, 3 Na at 2.32–2.47 Å
F ×4 at 0.0419 0.6064 0.5489; neighbours 1 Mn at 1.86 Å, 4 Na at 2.36–2.83 Å
F ×4 at 0.0697 0.3868 0.5203; neighbours 1 Mn at 1.82 Å, 3 Na at 2.30–2.72 Å
F ×4 at 0.0659 0.0117 0.7338; neighbours 1 Mn at 1.88 Å, 3 Na at 2.31–2.45 Å
F ×4 at 0.0659 0.9099 0.1796; neighbours 2 Mn at 1.89–2.07 Å, 1 Na at 2.36 Å
F ×4 at 0.0854 0.1248 0.1460; neighbours 2 Mn at 1.85–2.12 Å, 2 Na at 2.49–2.82 Å
F ×4 at 0.0828 0.4939 0.0527; neighbours 1 Mn at 1.83 Å, 2 Na at 2.19–2.36 Å
F ×4 at 0.1526 0.8100 0.3640; neighbours 1 Mn at 1.86 Å, 3 Na at 2.27–2.70 Å
F ×4 at 0.1290 0.1933 0.3543; neighbours 1 Mn at 1.83 Å, 2 Na at 2.23–2.28 Å
F ×4 at 0.2026 0.3249 0.1932; neighbours 1 Mn at 1.85 Å, 3 Na at 2.29–2.44 Å
F ×4 at 0.2128 0.7003 0.1904; neighbours 1 Mn at 1.86 Å, 3 Na at 2.30–2.45 Å
F ×4 at 0.2380 0.5235 0.3574; neighbours 2 Mn at 2.03–2.06 Å, 1 Na at 2.33 Å
F ×4 at 0.2447 0.0251 0.5117; neighbours 2 Mn at 2.04–2.08 Å, 2 Na at 2.25–2.51 Å
Volume 271.8 Å³ per formula unit, formation energy -2.917 eV/atom

### NaMnO3F4
Space group P1 (No. 1), 36 atoms in the conventional cell
Cell: a = 6.177 Å, b = 8.732 Å, c = 10.848 Å, α = 102.48 °, β = 90.29 °, γ = 110.42 °
Na ×1 at 0.6933 0.8903 0.0354; neighbours 6 F at 2.25–2.47 Å
Na ×1 at 0.8034 0.1112 0.4785; neighbours 6 F at 2.24–2.46 Å
Na ×1 at 0.3027 0.0906 0.9759; neighbours 6 F at 2.28–2.35 Å
Na ×1 at 0.1983 0.9069 0.5282; neighbours 6 F at 2.26–2.41 Å
Mn ×1 at 0.7341 0.9660 0.7478; neighbours 2 O at 1.60–2.34 Å, 4 F at 1.78–1.81 Å
Mn ×1 at 0.2445 0.9966 0.2535; neighbours 2 O at 1.67–1.78 Å, 4 F at 1.83 Å
Mn ×1 at 0.4936 0.4887 0.9911; neighbours 4 F at 1.79–1.81 Å, 2 O at 2.47–2.51 Å
Mn ×1 at 0.0075 0.5089 0.4984; neighbours 4 F at 1.80 Å, 2 O at 2.52 Å
O ×1 at 0.8930 0.2589 0.8205; neighbours 1 Mn at 2.34 Å
O ×1 at 0.6411 0.7675 0.6885; neighbours 1 Mn at 1.60 Å
O ×1 at 0.1286 0.7880 0.2030; neighbours 1 Mn at 1.67 Å
O ×1 at 0.3398 0.2188 0.3042; neighbours 1 Mn at 1.78 Å
O ×1 at 0.3988 0.4347 0.7605; neighbours 1 O at 1.20 Å, 1 Mn at 2.47 Å
O ×1 at 0.9492 0.5889 0.7298; neighbours 1 O at 1.20 Å, 1 Mn at 2.52 Å
O ×1 at 0.5947 0.5514 0.2255; neighbours 1 O at 1.20 Å, 1 Mn at 2.51 Å
O ×1 at 0.0590 0.4349 0.2654; neighbours 1 O at 1.20 Å, 1 Mn at 2.52 Å
O ×1 at 0.8937 0.3473 0.1917; neighbours 1 O at 1.20 Å
O ×1 at 0.5511 0.6634 0.2937; neighbours 1 O at 1.20 Å
O ×1 at 0.1150 0.6527 0.8067; neighbours 1 O at 1.20 Å
O ×1 at 0.4673 0.3396 0.6884; neighbours 1 O at 1.20 Å
F ×1 at 0.4660 0.0213 0.1409; neighbours 1 Mn at 1.83 Å, 2 Na at 2.27–2.34 Å
F ×1 at 0.4415 0.9851 0.3742; neighbours 1 Mn at 1.83 Å, 2 Na at 2.28–2.31 Å
F ×1 at 0.5300 0.9570 0.8672; neighbours 1 Mn at 1.81 Å, 2 Na at 2.30–2.35 Å
F ×1 at 0.5668 0.0355 0.6530; neighbours 1 Mn at 1.79 Å, 2 Na at 2.41–2.46 Å
F ×1 at 0.0534 0.0206 0.1342; neighbours 1 Mn at 1.84 Å, 2 Na at 2.25–2.35 Å
F ×1 at 0.0309 0.9881 0.3711; neighbours 1 Mn at 1.83 Å, 2 Na at 2.24–2.34 Å
F ×1 at 0.9424 0.9776 0.8671; neighbours 1 Mn at 1.78 Å, 2 Na at 2.29–2.47 Å
F ×1 at 0.9619 0.0219 0.6429; neighbours 1 Mn at 1.81 Å, 2 Na at 2.28–2.42 Å
F ×1 at 0.3780 0.6536 0.0286; neighbours 1 Mn at 1.79 Å, 1 Na at 2.28 Å
F ×1 at 0.7286 0.3425 0.4621; neighbours 1 Mn at 1.80 Å, 1 Na at 2.26 Å
F ×1 at 0.6103 0.3214 0.9580; neighbours 1 Mn at 1.81 Å, 1 Na at 2.28 Å
F ×1 at 0.2865 0.6778 0.5377; neighbours 1 Mn at 1.81 Å, 1 Na at 2.27 Å
F ×1 at 0.7661 0.6470 0.9771; neighbours 1 Mn at 1.80 Å, 1 Na at 2.28 Å
F ×1 at 0.1185 0.3551 0.5313; neighbours 1 Mn at 1.80 Å, 1 Na at 2.29 Å
F ×1 at 0.2169 0.3282 0.9985; neighbours 1 Mn at 1.81 Å, 1 Na at 2.28 Å
F ×1 at 0.8934 0.6624 0.4696; neighbours 1 Mn at 1.80 Å, 1 Na at 2.26 Å
Volume 133.3 Å³ per formula unit, formation energy -1.622 eV/atom

### Na4Mn2P2O7F6
Space group P2/c (No. 13), 42 atoms in the conventional cell
Cell: a = 7.741 Å, b = 8.069 Å, c = 10.450 Å, β = 129.88 °
Na ×2 at 0.0000 0.2791 0.7500; neighbours 4 F at 2.30–2.40 Å, 2 O at 2.36 Å
Na ×2 at 0.5000 0.2535 0.2500; neighbours 4 F at 2.28–2.34 Å, 2 O at 2.48 Å
Na ×2 at 0.0000 0.1684 0.2500; neighbours 6 O at 2.28–2.91 Å, 2 F at 2.45 Å
Na ×2 at 0.5000 0.5000 0.0000; neighbours 6 F at 2.27–2.41 Å
Mn ×2 at 0.0000 0.5000 0.5000; neighbours 4 F at 1.84–1.88 Å, 2 O at 2.13 Å
Mn ×2 at 0.5000 0.0000 0.5000; neighbours 2 F at 1.85 Å, 4 O at 1.94–2.19 Å
P ×4 at 0.2660 0.1379 0.6324; neighbours 4 O at 1.50–1.61 Å
O ×4 at 0.3140 0.9915 0.5640; neighbours 1 P at 1.54 Å, 1 Mn at 1.94 Å, 2 Na at 2.48–2.91 Å
O ×2 at 0.5000 0.2393 0.7500; neighbours 2 P at 1.61 Å
O ×4 at 0.2185 0.9204 0.2449; neighbours 1 P at 1.51 Å, 1 Mn at 2.19 Å, 2 Na at 2.36–2.64 Å
O ×4 at 0.0930 0.2527 0.4957; neighbours 1 P at 1.50 Å, 1 Mn at 2.13 Å, 1 Na at 2.28 Å
F ×4 at 0.1815 0.4884 0.7283; neighbours 1 Mn at 1.84 Å, 2 Na at 2.27–2.30 Å
F ×4 at 0.4064 0.2134 0.4206; neighbours 1 Mn at 1.85 Å, 3 Na at 2.34–2.45 Å
F ×4 at 0.7613 0.4084 0.4808; neighbours 1 Mn at 1.88 Å, 3 Na at 2.28–2.40 Å
Volume 250.5 Å³ per formula unit, formation energy -2.701 eV/atom

### Na2MnPO5F2
Space group P2_1/m (No. 11), 22 atoms in the conventional cell
Cell: a = 5.226 Å, b = 8.517 Å, c = 5.929 Å, β = 94.64 °
Na ×2 at 0.4580 0.7500 0.4522; neighbours 5 O at 2.30–3.04 Å, 4 F at 2.31–2.75 Å
Na ×2 at 0.0000 0.5000 0.5000; neighbours 2 F at 2.19 Å, 6 O at 2.38–2.76 Å
Mn ×2 at 0.5000 0.5000 0.0000; neighbours 2 F at 1.98 Å, 4 O at 2.32–2.44 Å
P ×2 at 0.0050 0.7500 0.0807; neighbours 4 O at 1.51–1.73 Å
O ×4 at 0.1474 0.6041 0.1605; neighbours 1 P at 1.51 Å, 1 Mn at 2.32 Å, 2 Na at 2.38–2.59 Å
O ×2 at 0.7168 0.7500 0.0842; neighbours 1 P at 1.51 Å, 2 Mn at 2.44 Å, 1 Na at 2.66 Å
O ×2 at 0.0564 0.7500 0.7965; neighbours 1 O at 1.31 Å, 1 P at 1.73 Å, 3 Na at 2.76–3.04 Å
O ×2 at 0.8534 0.7500 0.6518; neighbours 1 O at 1.31 Å, 3 Na at 2.30–2.46 Å
F ×4 at 0.6227 0.4603 0.3193; neighbours 1 Mn at 1.98 Å, 3 Na at 2.19–2.75 Å
Volume 131.5 Å³ per formula unit, formation energy -2.129 eV/atom

---

## Median bond lengths in relaxed crystals

Mn–F: neighbours 6; average length, median 2.09 Å; average length, middle 80% 1.81–2.14 Å; crystals 375; example MnSb2F12. Tc–F: neighbours 6; average length, median 1.93 Å; average length, middle 80% 1.81–2.01 Å; crystals 8; example K2TcF6. Re–F: neighbours 6; average length, median 1.95 Å; average length, middle 80% 1.82–1.96 Å; crystals 7; example K2ReF6.

---

## Crystal structures of Mn5OF11 (±7 meV/atom)

a) P1, 235.0 Å³ per formula unit, relative energy 8 meV/atom; a = 5.259 Å, b = 6.157 Å, c = 7.655 Å, α = 83.7 °, β = 80.7 °, γ = 74.4 °
   Mn: 5 to 6 F at 1.81–2.38 Å, 0 to 1 O at 1.83–2.09 Å, 0 to 1 Mn at 2.82 Å
   O: 3 Mn at 1.83–2.09 Å
   F: 2 to 3 Mn at 1.81–2.38 Å

b) P1, 219.4 Å³ per formula unit, relative energy 0 meV/atom; a = 5.137 Å, b = 5.679 Å, c = 8.882 Å, α = 105.3 °, β = 92.4 °, γ = 116.7 °
   Mn: 5 to 6 F at 1.81–2.26 Å, 0 to 1 O at 1.81–2.20 Å
   O: 3 Mn at 1.81–2.20 Å
   F: 2 to 3 Mn at 1.81–2.26 Å

---

## Crystal structures of Li3Mn5OF11 (±3 kcal/mol)

A) P1, 228.5 Å³ per formula unit, relative energy 4.9 kcal/mol; a = 5.307 Å, b = 5.592 Å, c = 9.195 Å, α = 105.8 °, β = 90.4 °, γ = 118.2 °
   Li: 5 to 6 F at 1.91–2.32 Å, 0 to 1 O at 2.07 Å
   Mn: 0 to 1 O at 1.96–2.03 Å, 5 to 6 F at 2.06–2.30 Å
   O: 3 Mn at 1.96–2.03 Å, 1 Li at 2.07 Å
   F: 1 to 2 Li at 1.91–2.32 Å, 2 to 3 Mn at 2.06–2.30 Å
B) P1, 229.1 Å³ per formula unit, relative energy 0.0 kcal/mol; a = 5.246 Å, b = 5.616 Å, c = 9.181 Å, α = 73.9 °, β = 89.4 °, γ = 62.8 °
   Li: 3 to 6 F at 1.89–2.36 Å, 0 to 1 O at 1.88 Å
   Mn: 0 to 1 O at 1.99–2.02 Å, 5 to 6 F at 2.06–2.31 Å
   O: 1 Li at 1.88 Å, 3 Mn at 1.99–2.02 Å
   F: 1 to 2 Li at 1.89–2.36 Å, 2 to 3 Mn at 2.06–2.31 Å

---

## Relaxed crystal structures (±0.7 kcal/mol per atom)

### Mn5O9F
Space group P1 (No. 1), 15 atoms in the conventional cell
Cell: a = 4.713 Å, b = 4.992 Å, c = 7.523 Å, α = 101.83 °, β = 106.59 °, γ = 100.25 °
Mn ×1; neighbours 6 O at 1.85–1.95 Å
Mn ×1; neighbours 5 O at 1.90–2.07 Å, 1 F at 2.22 Å
Mn ×1; neighbours 6 O at 1.87–1.96 Å
Mn ×1; neighbours 5 O at 1.84–1.92 Å, 1 F at 1.99 Å
Mn ×1; neighbours 5 O at 1.84–1.91 Å, 1 F at 1.99 Å
O ×1; neighbours 3 Mn at 1.90–1.92 Å
O ×1; neighbours 3 Mn at 1.88–1.92 Å
O ×1; neighbours 3 Mn at 1.88–1.95 Å
O ×1; neighbours 3 Mn at 1.89–1.93 Å
O ×1; neighbours 3 Mn at 1.90 Å
O ×1; neighbours 3 Mn at 1.85–2.07 Å
O ×1; neighbours 3 Mn at 1.84–1.96 Å
O ×1; neighbours 3 Mn at 1.91 Å
O ×1; neighbours 3 Mn at 1.84–1.94 Å
F ×1; neighbours 3 Mn at 1.99–2.22 Å
Volume 160.7 Å³ per formula unit, formation energy -633 kcal/mol

---

### Mn4O7F
Space group P2_1 (No. 4), 24 atoms in the conventional cell
Cell: a = 6.835 Å, b = 4.830 Å, c = 6.994 Å, β = 101.93 °
Mn ×2; neighbours 5 O at 1.80–1.92 Å, 1 F at 1.99 Å, 1 Mn at 2.81 Å
Mn ×2; neighbours 5 O at 1.90–2.00 Å, 1 F at 2.13 Å
Mn ×2; neighbours 6 O at 1.86–1.93 Å, 1 Mn at 2.81 Å
Mn ×2; neighbours 5 O at 1.82–1.92 Å, 1 F at 1.98 Å
O ×2; neighbours 3 Mn at 1.80–2.00 Å
O ×2; neighbours 3 Mn at 1.88–1.92 Å
O ×2; neighbours 3 Mn at 1.88–1.91 Å
O ×2; neighbours 3 Mn at 1.85–1.91 Å
O ×2; neighbours 3 Mn at 1.87–1.92 Å
O ×2; neighbours 3 Mn at 1.90–1.93 Å
O ×2; neighbours 3 Mn at 1.82–1.94 Å
F ×2; neighbours 3 Mn at 1.98–2.13 Å
Volume 113.0 Å³ per formula unit, formation energy -532 kcal/mol

---

## A2MnF4 in I4/mmm (No. 139): A = K, Rb and Cs (±0.03 eV per atom)

compound  a (Å)  c (Å)   volume per formula unit (Å³)  A–F distance (Å)  formation energy (eV per formula unit)
K2MnF4    4.142  13.163  112.9                         2.56              -21.17
Rb2MnF4   4.199  13.771  121.4                         2.76              -21.19
Cs2MnF4   4.298  14.568  134.6                         3.02              -21.21